EuR (Cmcm), R = Si, Ge and Sn (calculated, from a machine-learned potential, ±0.05 eV per atom)

compound,a (Å),b (Å),c (Å),shortest distance from R (Å),energy of formation (eV per formula unit)
EuSi,4.616,11.128,3.950,2.45,-1.20
EuGe,4.661,11.184,4.079,2.60,-1.52
EuSn,4.929,11.800,4.428,2.91,-1.65

Eu3Q (I4/mmm), Q = Ti, Zr and Hf (±0.05 eV/atom)

{"compound": "Eu3Ti", "a (Å)": "5.282", "c (Å)": "10.093", "volume per formula unit (Å³)": "140.8", "Q–Eu distance (Å)": "3.65", "energy of formation (eV/atom)": "0.455"}
{"compound": "Eu3Zr", "a (Å)": "5.217", "c (Å)": "10.261", "volume per formula unit (Å³)": "139.6", "Q–Eu distance (Å)": "3.66", "energy of formation (eV/atom)": "0.422"}
{"compound": "Eu3Hf", "a (Å)": "5.204", "c (Å)": "10.149", "volume per formula unit (Å³)": "137.4", "Q–Eu distance (Å)": "3.63", "energy of formation (eV/atom)": "0.470"}

Crystal structures (±5 kJ/mol per atom)

Rb2EuF5
Space group Pnma (No. 62), 32 atoms in the conventional cell
Cell: a = 11.226 Å, b = 7.508 Å, c = 6.816 Å
Rb ×8 at 0.8294 0.0027 0.0356; neighbours 9 F at 2.76–3.51 Å
Eu ×4 at 0.4977 0.2500 0.9396; neighbours 7 F at 2.23–2.34 Å
F ×8 at 0.9259 0.9671 0.6448; neighbours 2 Eu at 2.31–2.34 Å, 3 Rb at 2.89–3.51 Å
F ×4 at 0.9867 0.2500 0.8868; neighbours 1 Eu at 2.23 Å, 4 Rb at 2.76–2.85 Å
F ×4 at 0.6884 0.2500 0.8438; neighbours 1 Eu at 2.24 Å, 4 Rb at 2.77–2.84 Å
F ×4 at 0.6647 0.7500 0.8717; neighbours 1 Eu at 2.23 Å, 4 Rb at 2.88–2.95 Å
Volume 143.6 Å³ per formula unit, formation energy -2762 kJ/mol

EuSnF7
Space group P2_1/c (No. 14), 36 atoms in the conventional cell
Cell: a = 8.990 Å, b = 5.589 Å, c = 12.093 Å, β = 118.01 °
Eu ×4 at 0.1874 0.7416 0.2649; neighbours 8 F at 2.22–2.39 Å
Sn ×4 at 0.7268 0.7442 0.4570; neighbours 6 F at 1.95 Å
F ×4 at 0.2896 0.4478 0.9181; neighbours 1 Sn at 1.95 Å, 1 Eu at 2.39 Å
F ×4 at 0.7187 0.4517 0.5435; neighbours 1 Sn at 1.96 Å, 1 Eu at 2.33 Å
F ×4 at 0.4820 0.7695 0.8609; neighbours 1 Sn at 1.95 Å, 1 Eu at 2.34 Å
F ×4 at 0.9719 0.7609 0.0532; neighbours 1 Sn at 1.95 Å, 1 Eu at 2.38 Å
F ×4 at 0.2708 0.9753 0.6382; neighbours 1 Sn at 1.95 Å, 1 Eu at 2.34 Å
F ×4 at 0.2579 0.0482 0.1716; neighbours 1 Sn at 1.96 Å, 1 Eu at 2.30 Å
F ×4 at 0.0349 0.4061 0.2313; neighbours 2 Eu at 2.22–2.24 Å
Volume 134.1 Å³ per formula unit, formation energy -2914 kJ/mol

EuZrF7
Space group P2_1 (No. 4), 18 atoms in the conventional cell
Cell: a = 6.124 Å, b = 5.779 Å, c = 8.283 Å, β = 102.73 °
Eu ×2 at 0.3448 0.8015 0.3130; neighbours 8 F at 2.21–2.39 Å
Zr ×2 at 0.1872 0.7922 0.7754; neighbours 6 F at 2.00–2.02 Å
F ×2 at 0.5520 0.6117 0.5244; neighbours 2 Eu at 2.21–2.25 Å
F ×2 at 0.0542 0.0555 0.2316; neighbours 1 Zr at 2.01 Å, 1 Eu at 2.29 Å
F ×2 at 0.0570 0.5312 0.2441; neighbours 1 Zr at 2.02 Å, 1 Eu at 2.33 Å
F ×2 at 0.5645 0.5226 0.2106; neighbours 1 Zr at 2.01 Å, 1 Eu at 2.37 Å
F ×2 at 0.2364 0.8004 0.0218; neighbours 1 Zr at 2.00 Å, 1 Eu at 2.36 Å
F ×2 at 0.1405 0.7877 0.5283; neighbours 1 Zr at 2.00 Å, 1 Eu at 2.39 Å
F ×2 at 0.6034 0.0209 0.2094; neighbours 1 Zr at 2.01 Å, 1 Eu at 2.34 Å
Volume 143.0 Å³ per formula unit, formation energy -3503 kJ/mol

EuFe2
Space group P6_3/mmc (No. 194), 12 atoms in the conventional cell
Cell: a = 5.261 Å, c = 8.582 Å
Eu ×4 at 0.3333 0.6667 0.4378; neighbours 12 Fe at 3.08–3.11 Å, 4 Eu at 3.22 Å
Fe ×2 at 0.0000 0.0000 0.5000; neighbours 6 Fe at 2.60 Å, 6 Eu at 3.08 Å
Fe ×6 at 0.8394 0.1606 0.2500; neighbours 6 Fe at 2.53–2.73 Å, 6 Eu at 3.09–3.11 Å
Volume 51.4 Å³ per formula unit, formation energy 85 kJ/mol

Eu2FeH6
Space group Fm-3m (No. 225), 36 atoms in the conventional cell
Cell: a = 7.299 Å
Eu ×8 at 0.7500 0.2500 0.7500; neighbours 12 H at 2.59 Å
Fe ×4 at 0.0000 0.5000 0.0000; neighbours 6 H at 1.62 Å
H ×24 at 0.0000 0.5000 0.7782; neighbours 1 Fe at 1.62 Å, 4 Eu at 2.59 Å
Volume 97.2 Å³ per formula unit, formation energy -471 kJ/mol

PrEuFeHfO6
Space group F-43m (No. 216), 40 atoms in the conventional cell
Cell: a = 7.981 Å
Pr ×4 at 0.2500 0.7500 0.2500; neighbours 12 O at 2.82 Å
Eu ×4 at 0.2500 0.7500 0.7500; neighbours 12 O at 2.82 Å
Hf ×4 at 0.0000 0.0000 0.5000; neighbours 6 O at 2.03 Å
Fe ×4 at 0.5000 0.5000 0.0000; neighbours 6 O at 1.96 Å
O ×24 at 0.2460 0.5000 0.5000; neighbours 1 Fe at 1.96 Å, 1 Hf at 2.03 Å, 2 Eu at 2.82 Å, 2 Pr at 2.82 Å
Volume 127.1 Å³ per formula unit, formation energy -3008 kJ/mol

SrEuFeHfO6
Space group F-43m (No. 216), 40 atoms in the conventional cell
Cell: a = 7.970 Å
Sr ×4 at 0.2500 0.2500 0.7500; neighbours 12 O at 2.82 Å
Eu ×4 at 0.2500 0.2500 0.2500; neighbours 12 O at 2.82 Å
Hf ×4 at 0.0000 0.0000 0.5000; neighbours 6 O at 2.03 Å
Fe ×4 at 0.5000 0.0000 0.5000; neighbours 6 O at 1.96 Å
O ×24 at 0.2458 0.5000 0.5000; neighbours 1 Fe at 1.96 Å, 1 Hf at 2.03 Å, 2 Eu at 2.82 Å, 2 Sr at 2.82 Å
Volume 126.6 Å³ per formula unit, formation energy -2872 kJ/mol

Eu2InFeO6
Space group Fm-3m (No. 225), 40 atoms in the conventional cell
Cell: a = 7.815 Å
Eu ×8 at 0.2500 0.2500 0.2500; neighbours 12 O at 2.76 Å
In ×4 at 0.5000 0.0000 0.0000; neighbours 6 O at 2.05 Å
Fe ×4 at 0.0000 0.0000 0.0000; neighbours 6 O at 1.86 Å
O ×24 at 0.7376 0.5000 0.0000; neighbours 1 Fe at 1.86 Å, 1 In at 2.05 Å, 4 Eu at 2.76 Å
Volume 119.3 Å³ per formula unit, formation energy -2212 kJ/mol

XEu3 (I4/mmm), X = Na, K and Rb

| compound | a (Å) | c (Å) | volume per formula unit (Å³) | X–Eu distance (Å) | formation energy from the elements (kJ/mol) |
| --- | --- | --- | --- | --- | --- |
| NaEu3 | 5.620 | 11.812 | 186.5 | 3.97 | 26 |
| KEu3 | 5.943 | 12.115 | 213.9 | 4.20 | 55 |
| RbEu3 | 6.055 | 12.204 | 223.7 | 4.28 | 67 |

Crystal structures (±1.2 kcal/mol per atom)

### EuMn2Sb2
Space group P-3m1 (No. 164), 5 atoms in the conventional cell
Cell: a = 4.575 Å, c = 7.614 Å
Eu ×1 at 0.0000 0.0000 0.0000; neighbours 6 Sb at 3.29 Å, 6 Mn at 3.91 Å, 6 Eu at 4.57 Å
Mn ×2 at 0.3333 0.6667 0.3782; neighbours 4 Sb at 2.77–2.79 Å, 3 Mn at 3.23 Å, 3 Eu at 3.91 Å
Sb ×2 at 0.3333 0.6667 0.7416; neighbours 4 Mn at 2.77–2.79 Å, 3 Eu at 3.29 Å
Volume 138.0 Å³ per formula unit, formation energy -73 kcal/mol

### Eu3Mo
Space group Fm-3m (No. 225), 16 atoms in the conventional cell
Cell: a = 7.922 Å
Eu ×8 at 0.2500 0.2500 0.2500; neighbours 4 Mo at 3.43 Å, 10 Eu at 3.43–3.96 Å
Eu ×4 at 0.0000 0.0000 0.0000; neighbours 8 Eu at 3.43 Å, 6 Mo at 3.96 Å
Mo ×4 at 0.0000 0.5000 0.0000; neighbours 14 Eu at 3.43–3.96 Å
Volume 124.3 Å³ per formula unit, formation energy 70 kcal/mol

### EuMoO3
Space group Pm-3m (No. 221), 5 atoms in the conventional cell
Cell: a = 3.957 Å
Eu ×1 at 0.5000 0.5000 0.5000; neighbours 12 O at 2.80 Å
Mo ×1 at 0.0000 0.0000 0.0000; neighbours 6 O at 1.98 Å
O ×3 at 0.0000 0.0000 0.5000; neighbours 2 Mo at 1.98 Å, 4 Eu at 2.80 Å
Volume 62.0 Å³ per formula unit, formation energy -301 kcal/mol

### Eu3MoO7
Space group Cmcm (No. 63), 44 atoms in the conventional cell
Cell: a = 10.646 Å, b = 7.282 Å, c = 7.496 Å
Eu ×8 at 0.7732 0.2976 0.2500; neighbours 7 O at 2.23–2.61 Å
Eu ×4 at 0.0000 0.0000 0.0000; neighbours 8 O at 2.34–2.64 Å
Mo ×4 at 0.0000 0.5000 0.0000; neighbours 6 O at 1.93–1.95 Å
O ×4 at 0.0000 0.4352 0.2500; neighbours 2 Mo at 1.93 Å, 2 Eu at 2.61 Å
O ×8 at 0.3687 0.5251 0.2500; neighbours 4 Eu at 2.23–2.34 Å
O ×16 at 0.1269 0.6901 0.0352; neighbours 1 Mo at 1.95 Å, 3 Eu at 2.37–2.64 Å
Volume 145.3 Å³ per formula unit, formation energy -775 kcal/mol

### Eu2MoO6
Space group C2/c (No. 15), 72 atoms in the conventional cell
Cell: a = 16.484 Å, b = 11.155 Å, c = 5.414 Å, β = 108.11 °
Eu ×4 at 0.0000 0.3657 0.7500; neighbours 8 O at 2.24–2.50 Å
Eu ×4 at 0.0000 0.8899 0.7500; neighbours 8 O at 2.27–2.76 Å
Eu ×8 at 0.6696 0.6169 0.8834; neighbours 8 O at 2.20–2.67 Å
Mo ×8 at 0.8460 0.6427 0.5604; neighbours 5 O at 1.78–2.20 Å
O ×8 at 0.0736 0.2370 0.5850; neighbours 1 Mo at 2.20 Å, 3 Eu at 2.24–2.32 Å
O ×8 at 0.8940 0.7213 0.8625; neighbours 1 Mo at 1.81 Å, 3 Eu at 2.47–2.76 Å
O ×8 at 0.7674 0.5525 0.6366; neighbours 1 Mo at 1.79 Å, 2 Eu at 2.50–2.58 Å
O ×8 at 0.2282 0.2956 0.7354; neighbours 1 Mo at 1.82 Å, 2 Eu at 2.43–2.46 Å
O ×8 at 0.9195 0.5344 0.5141; neighbours 1 Mo at 1.78 Å, 2 Eu at 2.42–2.50 Å
O ×8 at 0.5921 0.5160 0.0787; neighbours 4 Eu at 2.20–2.40 Å
Volume 118.3 Å³ per formula unit, formation energy -611 kcal/mol

### Eu3MoO7
Space group P2_12_12_1 (No. 19), 44 atoms in the conventional cell
Cell: a = 7.405 Å, b = 7.489 Å, c = 10.570 Å
Eu ×4 at 0.0246 0.5091 0.2563; neighbours 7 O at 2.33–2.60 Å
Eu ×4 at 0.7146 0.7567 0.4676; neighbours 8 O at 2.26–3.01 Å
Eu ×4 at 0.6957 0.7466 0.0142; neighbours 7 O at 2.22–2.52 Å
Mo ×4 at 0.5028 0.5014 0.2494; neighbours 6 O at 1.85–2.09 Å
O ×4 at 0.6751 0.0366 0.1224; neighbours 1 Mo at 1.91 Å, 3 Eu at 2.40–2.57 Å
O ×4 at 0.9987 0.7653 0.3818; neighbours 4 Eu at 2.26–2.34 Å
O ×4 at 0.5681 0.7475 0.2351; neighbours 2 Mo at 1.91–1.98 Å, 2 Eu at 2.52–2.69 Å
O ×4 at 0.8717 0.5531 0.6033; neighbours 1 Mo at 1.85 Å, 3 Eu at 2.39–3.01 Å
O ×4 at 0.7186 0.0355 0.3704; neighbours 1 Mo at 2.09 Å, 3 Eu at 2.32–2.33 Å
O ×4 at 0.7884 0.5260 0.8656; neighbours 1 Mo at 1.98 Å, 3 Eu at 2.38–2.60 Å
O ×4 at 0.9567 0.7454 0.1169; neighbours 4 Eu at 2.22–2.39 Å
Volume 146.5 Å³ per formula unit, formation energy -776 kcal/mol

Eu2J (Pnma), J = Si, Ge and Sn (±5 kJ/mol per atom)

Eu2Si: a 7.728 Å; b 5.024 Å; c 9.345 Å; volume per formula unit 90.7 Å³; formation energy from the elements -135 kJ/mol. Eu2Ge: a 7.789 Å; b 5.047 Å; c 9.387 Å; volume per formula unit 92.2 Å³; formation energy from the elements -186 kJ/mol. Eu2Sn: a 7.710 Å; b 5.373 Å; c 9.911 Å; volume per formula unit 102.6 Å³; formation energy from the elements -215 kJ/mol.

Crystal structures (±0.05 eV/atom)

EuAg2Pb
Space group Fm-3m (No. 225), 16 atoms in the conventional cell
Cell: a = 7.171 Å
Eu ×4; neighbours 8 Ag at 3.11 Å, 6 Pb at 3.59 Å
Ag ×8; neighbours 4 Eu at 3.11 Å, 4 Pb at 3.11 Å, 6 Ag at 3.59 Å
Pb ×4; neighbours 8 Ag at 3.11 Å, 6 Eu at 3.59 Å
Volume 92.2 Å³ per formula unit, formation energy -0.287 eV/atom

Eu2PdAg
Space group Fm-3m (No. 225), 16 atoms in the conventional cell
Cell: a = 7.399 Å
Eu ×8; neighbours 4 Ag at 3.20 Å, 4 Pd at 3.20 Å, 6 Eu at 3.70 Å
Ag ×4; neighbours 8 Eu at 3.20 Å
Pd ×4; neighbours 8 Eu at 3.20 Å
Volume 101.3 Å³ per formula unit, formation energy -0.440 eV/atom

EEuAg2 (Fm-3m), E = La, Ce, Pr and Yb (±5 kJ/mol per atom)

{"compound": "LaEuAg2", "a (Å)": "7.573", "energy of formation (kJ/mol)": "-90"}
{"compound": "CeEuAg2", "a (Å)": "7.522", "energy of formation (kJ/mol)": "-82"}
{"compound": "PrEuAg2", "a (Å)": "7.489", "energy of formation (kJ/mol)": "-87"}
{"compound": "YbEuAg2", "a (Å)": "7.469", "energy of formation (kJ/mol)": "-98"}